# Crystal structure (calculated, from a machine-learned potential, ±5 kJ/mol per atom)

### Ti2InC
Space group P6_3/mmc (No. 194), 8 atoms in the conventional cell
Cell: a = 3.120 Å, c = 14.038 Å
Ti ×4 at 0.6667 0.3333 0.5797; neighbours 3 C at 2.12 Å, 9 Ti at 2.87–3.12 Å, 3 In at 2.99 Å
In ×2 at 0.6667 0.3333 0.2500; neighbours 6 Ti at 2.99 Å, 6 In at 3.12 Å
C ×2 at 0.0000 0.0000 0.5000; neighbours 6 Ti at 2.12 Å
Volume 59.2 Å³ per formula unit, formation energy -290 kJ/mol